Median bond lengths in relaxed crystals (computed, machine-learned potential)

bond     neighbours  average length, median (Å)  average length, middle 80% (Å)  crystals  example
Bi(V)–F  6           1.98                        1.98–2.03                       11        BiF5